# Relaxed crystal structure (computed, machine-learned potential, ±0.03 eV per atom)

LiBiB2O6
Space group P2_1/c (No. 14), 20 atoms in the conventional cell
Cell: a = 4.510 Å, b = 5.793 Å, c = 8.866 Å, β = 118.01 °
Li ×2 at 0.5000 0.5000 0.5000; neighbours 6 O at 2.07–2.36 Å
Bi ×2 at 0.0000 0.5000 0.0000; neighbours 6 O at 2.07 Å
B ×4 at 0.7361 0.1364 0.7415; neighbours 3 O at 1.37 Å
O ×4 at 0.0114 0.4542 0.2355; neighbours 1 B at 1.37 Å, 1 Bi at 2.08 Å, 1 Li at 2.36 Å
O ×4 at 0.7577 0.1912 0.8981; neighbours 1 B at 1.38 Å, 1 Bi at 2.07 Å, 1 Li at 2.09 Å
O ×4 at 0.4461 0.1836 0.5937; neighbours 1 B at 1.38 Å, 1 Bi at 2.07 Å, 1 Li at 2.07 Å
Volume 102.3 Å³ per formula unit, formation energy -19.54 eV per formula unit

---

# Relaxed crystal structures (±0.05 eV per atom)

K2Al2B2O7
Space group P321 (No. 150), 39 atoms in the conventional cell
Cell: a = 8.521 Å, c = 8.420 Å
K ×3 at 0.3559 0.0000 0.5000; neighbours 9 O at 2.66–3.27 Å
K ×3 at 0.6867 0.6867 0.0000; neighbours 10 O at 2.67–3.35 Å
Al ×2 at 0.0000 0.0000 0.2973; neighbours 4 O at 1.71–1.76 Å
Al ×2 at 0.6667 0.3333 0.1845; neighbours 4 O at 1.71–1.75 Å
Al ×2 at 0.6667 0.3333 0.7772; neighbours 4 O at 1.71–1.75 Å
B ×6 at 0.3354 0.3339 0.7434; neighbours 3 O at 1.37 Å
O ×2 at 0.6667 0.3333 0.9809; neighbours 2 Al at 1.71 Å, 3 K at 2.93 Å
O ×6 at 0.4496 0.2691 0.7067; neighbours 1 B at 1.37 Å, 1 Al at 1.75 Å, 3 K at 2.66–3.27 Å
O ×6 at 0.1563 0.2160 0.7760; neighbours 1 B at 1.37 Å, 1 Al at 1.76 Å, 3 K at 2.67–3.35 Å
O ×6 at 0.4028 0.5172 0.7465; neighbours 1 B at 1.37 Å, 1 Al at 1.75 Å, 2 K at 2.74–3.00 Å
O ×1 at 0.0000 0.0000 0.5000; neighbours 2 Al at 1.71 Å, 3 K at 3.03 Å
Volume 176.5 Å³ per formula unit, formation energy −38.36 eV per formula unit
Same arrangement of atoms: K2Fe2B2O7, K2Ga2B2O7

CaRu2As2
Space group I4/mmm (No. 139), 10 atoms in the conventional cell
Cell: a = 4.168 Å, c = 10.190 Å
Ca ×2 at 0.0000 0.0000 0.0000; neighbours 8 As at 3.23 Å, 8 Ru at 3.29 Å, 4 Ca at 4.17 Å
As ×4 at 0.5000 0.5000 0.8693; neighbours 4 Ru at 2.41 Å, 1 As at 2.66 Å, 4 Ca at 3.23 Å
Ru ×4 at 0.0000 0.5000 0.7500; neighbours 4 As at 2.41 Å, 4 Ru at 2.95 Å, 4 Ca at 3.29 Å
Volume 88.5 Å³ per formula unit, formation energy −3.36 eV per formula unit
Same arrangement of atoms: YbPt2Si2, YbZn2Ge2, PuRh2Si2, CaRh2Ge2

La4Au2O9
Space group Pbcn (No. 60), 60 atoms in the conventional cell
Cell: a = 12.080 Å, b = 6.294 Å, c = 12.072 Å
La ×8 at 0.0108 0.2430 0.0891; neighbours 7 O at 2.39–2.56 Å
La ×8 at 0.3403 0.3011 0.2637; neighbours 7 O at 2.39–2.63 Å
Au ×8 at 0.2706 0.0792 0.0109; neighbours 4 O at 1.97–2.03 Å
O ×8 at 0.3818 0.4437 0.4473; neighbours 1 Au at 2.00 Å, 3 La at 2.44–2.48 Å
O ×8 at 0.1643 0.4431 0.3559; neighbours 1 Au at 2.03 Å, 3 La at 2.51–2.56 Å
O ×8 at 0.1983 0.1216 0.1559; neighbours 1 Au at 1.97 Å, 3 La at 2.43–2.52 Å
O ×8 at 0.4195 0.1108 0.0862; neighbours 1 Au at 2.03 Å, 3 La at 2.46–2.63 Å
O ×4 at 0.5000 0.5227 0.2500; neighbours 4 La at 2.39 Å
Volume 229.5 Å³ per formula unit, formation energy −39.58 eV per formula unit